# Relaxed crystal structures (computed, machine-learned potential, ±0.03 eV/atom)

Ba3GeS5
Space group Pnma (No. 62), 36 atoms in the conventional cell
Cell: a = 11.931 Å, b = 9.519 Å, c = 8.561 Å
Ba ×8 at 0.1823 0.5177 0.9237; neighbours 9 S at 3.22–3.79 Å
Ba ×4 at 0.0204 0.7500 0.3870; neighbours 8 S at 3.03–3.40 Å
Ge ×4 at 0.4010 0.7500 0.6948; neighbours 4 S at 2.18–2.21 Å
S ×8 at 0.4447 0.5593 0.8208; neighbours 1 Ge at 2.18 Å, 5 Ba at 3.03–3.79 Å
S ×4 at 0.4988 0.7500 0.4796; neighbours 1 Ge at 2.18 Å, 5 Ba at 3.15–3.37 Å
S ×4 at 0.2186 0.7500 0.6508; neighbours 1 Ge at 2.21 Å, 5 Ba at 3.25–3.42 Å
S ×4 at 0.2653 0.7500 0.1831; neighbours 6 Ba at 3.10–3.40 Å
Volume 243.1 Å³ per formula unit, formation energy -1.910 eV/atom

---

Ba2GeSb4S10
Space group P4_2/mbc (No. 135), 68 atoms in the conventional cell
Cell: a = 11.252 Å, c = 13.502 Å
Ba ×8 at 0.7676 0.2676 0.7500; neighbours 10 S at 3.25–3.38 Å
Ge ×4 at 0.5000 0.5000 0.7500; neighbours 4 S at 2.21 Å
Sb ×8 at 0.0840 0.3643 0.5000; neighbours 3 S at 2.45–2.47 Å
Sb ×8 at 0.1571 0.0340 0.5000; neighbours 5 S at 2.47–2.91 Å
S ×8 at 0.2569 0.2291 0.5000; neighbours 2 Sb at 2.47 Å, 2 Ba at 3.38 Å
S ×16 at 0.3453 0.4831 0.8497; neighbours 1 Ge at 2.21 Å, 1 Sb at 2.91 Å, 2 Ba at 3.25–3.36 Å
S ×16 at 0.1798 0.4772 0.6330; neighbours 2 Sb at 2.45–2.65 Å, 2 Ba at 3.33 Å
Volume 427.3 Å³ per formula unit, formation energy -0.912 eV/atom

---

Ba4SiGeS8
Space group Pmc2_1 (No. 26), 28 atoms in the conventional cell
Cell: a = 6.765 Å, b = 12.105 Å, c = 8.885 Å
Ba ×2 at 0.5000 0.1731 0.3743; neighbours 8 S at 3.19–3.47 Å
Ba ×2 at 0.0000 0.3416 0.6317; neighbours 11 S at 3.22–3.98 Å
Ba ×2 at 0.5000 0.4206 0.0183; neighbours 9 S at 3.09–3.51 Å
Ba ×2 at 0.0000 0.0793 0.9805; neighbours 9 S at 3.09–3.51 Å
Si ×2 at 0.0000 0.6739 0.7302; neighbours 4 S at 2.10 Å
Ge ×2 at 0.5000 0.8258 0.2714; neighbours 4 S at 2.17–2.21 Å
S ×4 at 0.2535 0.4003 0.3222; neighbours 1 Si at 2.10 Å, 5 Ba at 3.18–3.95 Å
S ×4 at 0.7662 0.1052 0.6716; neighbours 1 Ge at 2.17 Å, 4 Ba at 3.18–3.30 Å
S ×2 at 0.5000 0.6542 0.1861; neighbours 1 Ge at 2.21 Å, 5 Ba at 3.09–3.47 Å
S ×2 at 0.0000 0.8384 0.8097; neighbours 1 Si at 2.11 Å, 5 Ba at 3.09–3.60 Å
S ×2 at 0.5000 0.1530 0.0160; neighbours 1 Ge at 2.19 Å, 4 Ba at 3.19–3.51 Å
S ×2 at 0.0000 0.3453 0.9941; neighbours 1 Si at 2.11 Å, 5 Ba at 3.22–3.98 Å
Volume 363.8 Å³ per formula unit, formation energy -1.827 eV/atom